RPdAs, R = La, Ce, Pr and Nd, space group P6_3/mmc (No. 194) (computed, from a machine-learned potential, ±5 kJ/mol per atom)

| compound | a (Å) | c (Å) | volume per formula unit (Å³) | R–As distance (Å) | formation energy from the elements (kJ/mol) |
| --- | --- | --- | --- | --- | --- |
| LaPdAs | 4.372 | 7.895 | 65.3 | 3.20 | -400 |
| CePdAs | 4.349 | 7.781 | 63.7 | 3.18 | -398 |
| PrPdAs | 4.333 | 7.716 | 62.7 | 3.16 | -396 |
| NdPdAs | 4.321 | 7.659 | 61.9 | 3.15 | -393 |


CePdZ, Z = P, As and Sb, space group P6_3/mmc (No. 194) (±1.2 kcal/mol per atom)

compound  a (Å)  c (Å)  volume per formula unit (Å³)  Z–Pd distance (Å)  formation energy from the elements (kcal/mol)
CePdP     4.221  7.772  60.0                          2.44               -97
CePdAs    4.349  7.781  63.7                          2.51               -95
CePdSb    4.567  7.987  72.1                          2.64               -87